## Relaxed crystal structures (computed, ±6 kJ/mol per atom)

Tc3C4NCl6
Space group P-1 (No. 2), 56 atoms in the conventional cell
Cell: a = 9.390 Å, b = 10.009 Å, c = 12.946 Å, α = 76.83 °, β = 77.68 °, γ = 76.34 °
Tc ×2 at 0.7640 0.6868 0.8362; neighbours 3 Tc at 2.15–2.67 Å, 3 Cl at 2.32–2.35 Å
Tc ×2 at 0.7750 0.7385 0.6643; neighbours 3 Tc at 2.15–2.64 Å, 3 Cl at 2.32–2.34 Å
Tc ×2 at 0.6263 0.9450 0.8641; neighbours 3 Tc at 2.17–2.70 Å, 4 Cl at 2.36–2.73 Å
Tc ×2 at 0.6388 0.9947 0.6906; neighbours 3 Tc at 2.17–2.64 Å, 3 Cl at 2.30–2.34 Å
Tc ×2 at 0.9257 0.8772 0.8245; neighbours 3 Tc at 2.17–2.70 Å, 3 Cl at 2.34–2.36 Å, 1 N at 2.50 Å
Tc ×2 at 0.9301 0.9318 0.6515; neighbours 3 Tc at 2.17–2.64 Å, 4 Cl at 2.35–2.93 Å
C ×2 at 0.1380 0.3778 0.6849; neighbours 2 C at 1.38–1.44 Å
C ×2 at 0.0717 0.2881 0.7765; neighbours 3 C at 1.33–1.44 Å
C ×2 at 0.0684 0.2414 0.8872; neighbours 1 N at 1.16 Å, 1 C at 1.40 Å
C ×2 at 0.0404 0.2972 0.6791; neighbours 2 C at 1.33–1.38 Å
C ×2 at 0.5077 0.3889 0.8035; neighbours 2 C at 1.33–1.38 Å
C ×2 at 0.3631 0.4416 0.8465; neighbours 2 C at 1.38–1.44 Å
C ×2 at 0.4250 0.4734 0.7338; neighbours 3 C at 1.33–1.44 Å
C ×2 at 0.3967 0.5500 0.6331; neighbours 1 N at 1.16 Å, 1 C at 1.40 Å
N ×2 at 0.0755 0.2033 0.9774; neighbours 1 C at 1.16 Å, 1 Tc at 2.50 Å
N ×2 at 0.3732 0.6197 0.5514; neighbours 1 C at 1.16 Å
Cl ×2 at 0.5250 0.8319 0.6513; neighbours 2 Tc at 2.34 Å
Cl ×2 at 0.5092 0.7505 0.9016; neighbours 2 Tc at 2.35–2.36 Å
Cl ×2 at 0.0177 0.6333 0.8460; neighbours 2 Tc at 2.34–2.36 Å
Cl ×2 at 0.0304 0.7124 0.6023; neighbours 2 Tc at 2.33–2.35 Å
Cl ×2 at 0.7878 0.0847 0.8813; neighbours 2 Tc at 2.36 Å
Cl ×2 at 0.1511 0.0173 0.5627; neighbours 2 Tc at 2.39–2.93 Å
Cl ×2 at 0.4032 0.1055 0.9171; neighbours 2 Tc at 2.40–2.73 Å
Cl ×2 at 0.1540 0.9205 0.8394; neighbours 1 Tc at 2.34 Å
Cl ×2 at 0.7901 0.1606 0.6400; neighbours 2 Tc at 2.33–2.35 Å
Cl ×2 at 0.4417 0.1657 0.6390; neighbours 1 Tc at 2.30 Å
Cl ×2 at 0.7514 0.4519 0.8950; neighbours 1 Tc at 2.32 Å
Cl ×2 at 0.7700 0.5457 0.5955; neighbours 1 Tc at 2.32 Å
Volume 283.7 Å³ per formula unit, formation energy 222 kJ/mol

LiNi3
Space group I4/mmm (No. 139), 8 atoms in the conventional cell
Cell: a = 3.519 Å, c = 6.937 Å
Li ×2 at 0.5000 0.5000 0.5000; neighbours 12 Ni at 2.47–2.49 Å
Ni ×4 at 0.0000 0.5000 0.2500; neighbours 8 Ni at 2.47–2.49 Å, 4 Li at 2.47 Å
Ni ×2 at 0.0000 0.0000 0.5000; neighbours 8 Ni at 2.47 Å, 4 Li at 2.49 Å
Volume 42.9 Å³ per formula unit, formation energy 27 kJ/mol

UTc2Sn
Space group Fm-3m (No. 225), 16 atoms in the conventional cell
Cell: a = 6.603 Å
U ×4 at 0.0000 0.5000 0.5000; neighbours 8 Tc at 2.86 Å, 6 Sn at 3.30 Å, 12 U at 4.67 Å
Tc ×8 at 0.2500 0.2500 0.7500; neighbours 4 U at 2.86 Å, 4 Sn at 2.86 Å, 6 Tc at 3.30 Å
Sn ×4 at 0.0000 0.5000 0.0000; neighbours 8 Tc at 2.86 Å, 6 U at 3.30 Å
Volume 72.0 Å³ per formula unit, formation energy -84 kJ/mol

LiCo2Ge
Space group Fm-3m (No. 225), 16 atoms in the conventional cell
Cell: a = 5.598 Å
Li ×4 at 0.5000 0.5000 0.0000; neighbours 8 Co at 2.42 Å, 6 Ge at 2.80 Å
Co ×8 at 0.7500 0.2500 0.7500; neighbours 4 Ge at 2.42 Å, 4 Li at 2.42 Å, 6 Co at 2.80 Å
Ge ×4 at 0.5000 0.0000 0.0000; neighbours 8 Co at 2.42 Å, 6 Li at 2.80 Å
Volume 43.9 Å³ per formula unit, formation energy -85 kJ/mol